## Crystal structures (calculated, ±4 kJ/mol per atom)

MgCoSi4O10
Space group P4/ncc (No. 130), 64 atoms in the conventional cell, origin choice 2
Cell: a = 7.199 Å, c = 14.652 Å
Mg ×4 at 0.2500 0.7500 0.5000; neighbours 8 O at 2.10–2.59 Å
Co ×4 at 0.2500 0.2500 0.5670; neighbours 4 O at 2.01 Å
Si ×16 at 0.9125 0.4898 0.6439; neighbours 4 O at 1.60–1.62 Å
O ×16 at 0.9837 0.3342 0.5747; neighbours 1 Si at 1.60 Å, 1 Co at 2.01 Å, 1 Mg at 2.10 Å
O ×16 at 0.9998 0.3082 0.3765; neighbours 2 Si at 1.61 Å, 1 Mg at 2.59 Å
O ×8 at 0.4434 0.9434 0.2500; neighbours 2 Si at 1.60 Å
Volume 189.8 Å³ per formula unit, formation energy -4461 kJ/mol
Same arrangement of atoms: CaCrSi4O10, CaMnSi4O10, MgCuSi4O10, CaCoSi4O10

U3O5
Space group P3m1 (No. 156), 8 atoms in the conventional cell
Cell: a = 3.840 Å, c = 9.458 Å
U ×1 at 0.0000 0.0000 0.9996; neighbours 5 O at 2.24–2.30 Å
U ×1 at 0.3333 0.6667 0.6583; neighbours 7 O at 2.32–2.43 Å
U ×1 at 0.6667 0.3333 0.3297; neighbours 8 O at 2.35–2.55 Å
O ×1 at 0.3333 0.6667 0.4134; neighbours 4 U at 2.32–2.35 Å
O ×1 at 0.0000 0.0000 0.7625; neighbours 4 U at 2.24–2.43 Å
O ×1 at 0.6667 0.3333 0.5796; neighbours 4 U at 2.34–2.36 Å
O ×1 at 0.0000 0.0000 0.2432; neighbours 4 U at 2.30–2.36 Å
O ×1 at 0.6667 0.3333 0.0596; neighbours 4 U at 2.29–2.55 Å
Volume 120.8 Å³ per formula unit, formation energy -2649 kJ/mol